# Crystal structure (calculated, from a machine-learned potential, ±0.05 eV per atom)

### MgSm2Ir
Space group Fm-3m (No. 225), 16 atoms in the conventional cell
Cell: a = 7.146 Å
Sm ×8; neighbours 4 Ir at 3.09 Å, 4 Mg at 3.09 Å, 6 Sm at 3.57 Å
Mg ×4; neighbours 8 Sm at 3.09 Å
Ir ×4; neighbours 8 Sm at 3.09 Å
Volume 91.2 Å³ per formula unit, formation energy −1.42 eV per formula unit

---

# Crystal structure (±1.2 kcal/mol per atom)

MgTaIr2
Space group Fm-3m (No. 225), 16 atoms in the conventional cell
Cell: a = 6.253 Å
Mg ×4; neighbours 8 Ir at 2.71 Å, 6 Ta at 3.13 Å
Ta ×4; neighbours 8 Ir at 2.71 Å, 6 Mg at 3.13 Å
Ir ×8; neighbours 4 Mg at 2.71 Å, 4 Ta at 2.71 Å, 6 Ir at 3.13 Å
Volume 61.1 Å³ per formula unit, formation energy -49 kcal/mol